# Relaxed crystal structure (calculated, from a machine-learned potential, ±0.05 eV per atom)

### LiMgAlH6
Space group P321 (No. 150), 27 atoms in the conventional cell
Cell: a = 7.896 Å, c = 4.317 Å
Li ×3 at 0.2948 0.2948 0.5000; neighbours 6 H at 1.83–1.98 Å
Mg ×3 at 0.6369 0.6369 0.0000; neighbours 6 H at 1.90–1.96 Å
Al ×1 at 0.0000 0.0000 0.0000; neighbours 6 H at 1.72 Å
Al ×2 at 0.3333 0.6667 0.4970; neighbours 6 H at 1.72 Å
H ×6 at 0.2093 0.0943 0.7801; neighbours 1 Al at 1.72 Å, 1 Li at 1.83 Å, 1 Mg at 1.96 Å
H ×6 at 0.8735 0.4546 0.7295; neighbours 1 Al at 1.73 Å, 1 Mg at 1.90 Å, 1 Li at 1.98 Å
H ×6 at 0.5408 0.7632 0.7218; neighbours 1 Al at 1.72 Å, 1 Li at 1.92 Å, 1 Mg at 1.94 Å
Volume 77.7 Å³ per formula unit, formation energy -2.26 eV per formula unit